Crystal structures (computed, machine-learned potential, ±0.03 eV/atom)

### La2S3O12
Space group R-3c (No. 167), 102 atoms in the conventional cell
Cell: a = 9.646 Å, c = 24.385 Å
La ×12 at 0.3333 0.6667 0.0260; neighbours 6 O at 2.38 Å
S ×18 at 0.2817 0.0000 0.2500; neighbours 4 O at 1.47 Å
O ×36 at 0.2044 0.0199 0.2988; neighbours 1 S at 1.47 Å, 1 La at 2.39 Å
O ×36 at 0.3679 0.4754 0.0769; neighbours 1 S at 1.47 Å, 1 La at 2.38 Å
Volume 327.5 Å³ per formula unit, formation energy -2.378 eV/atom

### Rb2Cu4Gd4S9
Space group C2/m (No. 12), 38 atoms in the conventional cell
Cell: a = 13.849 Å, b = 3.971 Å, c = 15.980 Å, β = 109.30 °
Rb ×4 at 0.9718 0.0000 0.7303; neighbours 8 S at 3.21–3.83 Å
Gd ×4 at 0.3464 0.0000 0.4466; neighbours 6 S at 2.70–2.83 Å
Gd ×4 at 0.2325 0.0000 0.1042; neighbours 6 S at 2.69–2.81 Å
Cu ×4 at 0.9311 0.5000 0.0392; neighbours 4 S at 2.36–2.50 Å
Cu ×4 at 0.2519 0.5000 0.2705; neighbours 4 S at 2.35–2.51 Å
S ×4 at 0.1080 0.5000 0.1250; neighbours 3 Cu at 2.38–2.51 Å, 2 Gd at 2.72 Å, 2 Rb at 3.49 Å
S ×4 at 0.2024 0.5000 0.3984; neighbours 1 Cu at 2.36 Å, 3 Gd at 2.74–2.77 Å, 2 Rb at 3.27 Å
S ×4 at 0.3449 0.0000 0.2775; neighbours 2 Cu at 2.35 Å, 2 Gd at 2.69 Å, 2 Rb at 3.26 Å
S ×2 at 0.5000 0.5000 0.5000; neighbours 4 Gd at 2.83 Å, 2 Rb at 3.83 Å
S ×4 at 0.8609 0.0000 0.0751; neighbours 2 Cu at 2.36 Å, 3 Gd at 2.73–2.81 Å, 1 Rb at 3.21 Å
Volume 414.7 Å³ per formula unit, formation energy -1.657 eV/atom

### KAuC2N2S2
Space group C2/c (No. 15), 64 atoms in the conventional cell
Cell: a = 13.067 Å, b = 5.975 Å, c = 17.737 Å, β = 110.85 °
K ×8 at 0.3322 0.5200 0.4493; neighbours 5 N at 2.80–3.42 Å, 3 S at 3.43–3.47 Å
Au ×4 at 0.0000 0.8137 0.7500; neighbours 2 S at 2.31 Å
Au ×4 at 0.0000 0.6821 0.2500; neighbours 2 S at 2.31 Å
C ×8 at 0.7284 0.4417 0.8663; neighbours 1 N at 1.17 Å, 1 S at 1.67 Å
C ×8 at 0.9911 0.4433 0.0883; neighbours 1 N at 1.17 Å, 1 S at 1.67 Å
S ×8 at 0.9981 0.7088 0.1194; neighbours 1 C at 1.67 Å, 1 Au at 2.31 Å, 2 K at 3.43 Å
S ×8 at 0.8128 0.7950 0.7194; neighbours 1 C at 1.67 Å, 1 Au at 2.31 Å, 1 K at 3.47 Å
N ×8 at 0.0141 0.7393 0.9364; neighbours 1 C at 1.17 Å, 2 K at 2.84–2.86 Å
N ×8 at 0.7388 0.0336 0.5714; neighbours 1 C at 1.17 Å, 3 K at 2.80–3.42 Å
Volume 161.8 Å³ per formula unit, formation energy -0.083 eV/atom

### Na8SbO3
Space group P1 (No. 1), 12 atoms in the conventional cell
Cell: a = 5.883 Å, b = 6.167 Å, c = 6.855 Å, α = 92.60 °, β = 99.87 °, γ = 91.01 °
Na ×1 at 0.2437 0.1749 0.4033; neighbours 2 O at 2.27–2.28 Å, 1 Sb at 3.17 Å
Na ×1 at 0.5583 0.8016 0.2053; neighbours 2 O at 2.20–2.27 Å, 2 Sb at 3.21–3.47 Å
Na ×1 at 0.7981 0.1272 0.5937; neighbours 2 O at 2.24 Å, 1 Sb at 3.18 Å
Na ×1 at 0.4480 0.9074 0.8138; neighbours 2 O at 2.20–2.31 Å, 2 Sb at 3.17–3.27 Å
Na ×1 at 0.2122 0.4574 0.8256; neighbours 2 O at 2.25–2.40 Å, 1 Sb at 3.45 Å
Na ×1 at 0.7253 0.6202 0.6494; neighbours 3 O at 2.30–2.42 Å, 1 Sb at 3.20 Å
Na ×1 at 0.8049 0.3811 0.1506; neighbours 2 O at 2.24–2.44 Å, 2 Sb at 3.21–3.76 Å
Na ×1 at 0.1617 0.7041 0.4156; neighbours 2 O at 2.20–2.25 Å, 1 Sb at 3.19 Å
Sb ×1 at 0.9958 0.9267 0.0067; neighbours 11 Na at 3.17–3.76 Å
O ×1 at 0.9864 0.4127 0.4994; neighbours 6 Na at 2.20–2.44 Å
O ×1 at 0.5766 0.5806 0.9357; neighbours 5 Na at 2.24–2.31 Å
O ×1 at 0.4891 0.9060 0.5010; neighbours 6 Na at 2.20–2.42 Å
Volume 244.7 Å³ per formula unit, formation energy -1.029 eV/atom